LiV6O11F polymorphs (calculated, from a machine-learned potential, ±12 kJ/mol)

a) P1, 188.1 Å³ per formula unit, relative energy 1.1 kJ/mol; a = 4.624 Å, b = 4.666 Å, c = 8.729 Å, α = 89.8 °, β = 89.7 °, γ = 87.3 °
   Li: 4 O at 1.77–1.85 Å
   V: 5 to 6 O at 1.68–2.34 Å, 0 to 1 F at 2.01–2.31 Å, 0 to 2 V at 2.82 Å
   O: 3 V at 1.68–2.34 Å, 0 to 1 Li at 1.77–1.85 Å
   F: 3 V at 2.01–2.31 Å

b) P1, 187.3 Å³ per formula unit, relative energy 0.0 kJ/mol; a = 4.619 Å, b = 4.657 Å, c = 8.717 Å, α = 89.8 °, β = 89.8 °, γ = 87.5 °
   Li: 4 O at 1.77–1.86 Å
   V: 5 to 6 O at 1.72–2.22 Å, 0 to 1 F at 2.03–2.38 Å, 0 to 2 V at 2.75–2.85 Å
   O: 3 V at 1.72–2.22 Å, 0 to 1 Li at 1.77–1.86 Å
   F: 3 V at 2.03–2.38 Å

c) Cm, 203.5 Å³ per formula unit, relative energy 14.3 kJ/mol; a = 7.669 Å, b = 6.285 Å, c = 8.444 Å, β = 90.1 °
   Li: 4 O at 1.77–1.90 Å
   V: 5 to 6 O at 1.68–2.06 Å, 0 to 1 F at 1.97 Å, 0 to 2 V at 2.74–2.77 Å
   O: 0 to 1 Li at 1.77–1.90 Å, 2 to 3 V at 1.68–2.06 Å
   F: 2 V at 1.97 Å

d) P1, 185.7 Å³ per formula unit, relative energy 8.5 kJ/mol; a = 4.628 Å, b = 4.636 Å, c = 8.658 Å, α = 90.3 °, β = 90.7 °, γ = 91.8 °
   Li: 1 F at 1.74 Å, 5 O at 1.84–2.25 Å
   V: 5 to 6 O at 1.69–2.18 Å, 0 to 1 F at 2.15–2.21 Å, 1 to 2 V at 2.70–2.86 Å
   O: 3 V at 1.69–2.18 Å, 0 to 1 Li at 1.84–2.25 Å
   F: 1 Li at 1.74 Å, 3 V at 2.15–2.21 Å